# Ternary tellurides from Rb2Te and tellurides of the lanthanides (computed, machine-learned potential, ±12 kJ/mol)

element,reaction,energy per formula unit of product (kJ/mol)
Ce,Ce2Te3 + Rb2Te -> 2 RbCeTe2,-46
Nd,Nd2Te3 + Rb2Te -> 2 RbNdTe2,-47
Sm,Sm2Te3 + Rb2Te -> 2 RbSmTe2,-53